# Crystal structures (calculated, ±0.7 kcal/mol per atom)

Li10Mg12FeP12O48
Space group P-1 (No. 2), 83 atoms in the conventional cell
Cell: a = 5.865 Å, b = 10.100 Å, c = 14.022 Å, α = 89.85 °, β = 89.64 °, γ = 89.77 °
Li ×2 at 0.5001 0.9992 0.3334; neighbours 6 O at 2.07–2.17 Å
Li ×2 at 0.9999 0.9989 0.6667; neighbours 6 O at 2.09–2.14 Å
Li ×1 at 0.0000 0.0000 0.0000; neighbours 6 O at 2.08–2.15 Å
Li ×1 at 0.5000 0.0000 0.0000; neighbours 6 O at 2.08–2.15 Å
Li ×2 at 0.9968 0.4990 0.1661; neighbours 6 O at 2.08–2.18 Å
Li ×2 at 0.4955 0.5002 0.1659; neighbours 6 O at 2.07–2.16 Å
Mg ×2 at 0.7522 0.7784 0.8284; neighbours 6 O at 2.03–2.16 Å
Mg ×2 at 0.7478 0.7779 0.1599; neighbours 6 O at 2.04–2.16 Å
Mg ×2 at 0.7573 0.7784 0.4952; neighbours 6 O at 2.02–2.18 Å
Mg ×2 at 0.2501 0.7227 0.9944; neighbours 6 O at 2.04–2.16 Å
Mg ×2 at 0.2447 0.7232 0.3267; neighbours 6 O at 2.03–2.20 Å
Mg ×2 at 0.2509 0.7238 0.6620; neighbours 6 O at 2.01–2.16 Å
Fe ×1 at 0.5000 0.5000 0.5000; neighbours 6 O at 2.10–2.15 Å
P ×2 at 0.2524 0.9064 0.8062; neighbours 4 O at 1.52–1.55 Å
P ×2 at 0.2486 0.9056 0.1387; neighbours 4 O at 1.52–1.55 Å
P ×2 at 0.2520 0.9053 0.4724; neighbours 4 O at 1.52–1.55 Å
P ×2 at 0.7510 0.5946 0.9727; neighbours 4 O at 1.52–1.55 Å
P ×2 at 0.7409 0.5958 0.3042; neighbours 4 O at 1.52–1.55 Å
P ×2 at 0.7605 0.5969 0.6419; neighbours 4 O at 1.52–1.58 Å
O ×2 at 0.7475 0.9518 0.2331; neighbours 1 P at 1.53 Å, 1 Mg at 2.04 Å, 2 Li at 2.07–2.11 Å
O ×2 at 0.7519 0.9526 0.9007; neighbours 1 P at 1.53 Å, 1 Mg at 2.03 Å, 2 Li at 2.08 Å
O ×2 at 0.7491 0.9530 0.5671; neighbours 1 P at 1.53 Å, 1 Mg at 2.03 Å, 2 Li at 2.07–2.09 Å
O ×2 at 0.2518 0.9000 0.9145; neighbours 1 P at 1.52 Å, 1 Mg at 2.11 Å, 2 Li at 2.15 Å
O ×2 at 0.2474 0.8995 0.2469; neighbours 1 P at 1.52 Å, 1 Mg at 2.10 Å, 2 Li at 2.14–2.17 Å
O ×2 at 0.2508 0.8998 0.5807; neighbours 1 P at 1.52 Å, 1 Mg at 2.11 Å, 2 Li at 2.14–2.16 Å
O ×2 at 0.0461 0.8355 0.7612; neighbours 1 P at 1.55 Å, 2 Mg at 2.04–2.15 Å, 1 Li at 2.13 Å
O ×2 at 0.4595 0.8346 0.7602; neighbours 1 P at 1.55 Å, 2 Mg at 2.05–2.16 Å, 1 Li at 2.14 Å
O ×2 at 0.0428 0.8340 0.0932; neighbours 1 P at 1.55 Å, 2 Mg at 2.04–2.15 Å, 1 Li at 2.14 Å
O ×2 at 0.0455 0.8345 0.4266; neighbours 1 P at 1.55 Å, 2 Mg at 2.02–2.14 Å, 1 Li at 2.14 Å
O ×2 at 0.4562 0.8346 0.0926; neighbours 1 P at 1.55 Å, 2 Mg at 2.04–2.16 Å, 1 Li at 2.13 Å
O ×2 at 0.4590 0.8334 0.4268; neighbours 1 P at 1.55 Å, 2 Mg at 2.07–2.20 Å, 1 Li at 2.14 Å
O ×2 at 0.5364 0.6662 0.2561; neighbours 1 P at 1.55 Å, 2 Mg at 2.05–2.15 Å, 1 Li at 2.12 Å
O ×2 at 0.9500 0.6673 0.2610; neighbours 1 P at 1.55 Å, 2 Mg at 2.05–2.16 Å, 1 Li at 2.18 Å
O ×2 at 0.5444 0.6664 0.9272; neighbours 1 P at 1.55 Å, 2 Mg at 2.04–2.16 Å, 1 Li at 2.15 Å
O ×2 at 0.5465 0.6651 0.5947; neighbours 1 P at 1.58 Å, 2 Mg at 2.05–2.18 Å, 1 Fe at 2.15 Å
O ×2 at 0.9582 0.6661 0.9271; neighbours 1 P at 1.55 Å, 2 Mg at 2.04–2.16 Å, 1 Li at 2.14 Å
O ×2 at 0.9575 0.6746 0.5978; neighbours 1 P at 1.53 Å, 2 Mg at 2.01–2.13 Å
O ×2 at 0.7500 0.6003 0.0809; neighbours 1 P at 1.52 Å, 1 Mg at 2.11 Å, 2 Li at 2.14–2.16 Å
O ×2 at 0.7543 0.6026 0.7501; neighbours 1 P at 1.52 Å, 1 Mg at 2.09 Å, 2 Li at 2.14 Å
O ×2 at 0.7294 0.6046 0.4126; neighbours 1 P at 1.52 Å, 1 Fe at 2.10 Å, 1 Mg at 2.11 Å
O ×2 at 0.2484 0.5470 0.0665; neighbours 1 P at 1.53 Å, 1 Mg at 2.04 Å, 2 Li at 2.07 Å
O ×2 at 0.2545 0.5467 0.7331; neighbours 1 P at 1.53 Å, 1 Mg at 2.05 Å, 2 Li at 2.09 Å
O ×2 at 0.2510 0.5458 0.3947; neighbours 1 P at 1.53 Å, 1 Mg at 2.03 Å, 1 Fe at 2.13 Å
Volume 830.7 Å³ per formula unit, formation energy -5514 kcal/mol

NaLiMn2Fe4P6O24
Space group P1 (No. 1), 38 atoms in the conventional cell
Cell: a = 6.360 Å, b = 8.551 Å, c = 8.605 Å, α = 92.13 °, β = 106.91 °, γ = 105.99 °
Na ×1 at 0.9936 0.4991 0.5009; neighbours 8 O at 2.28–2.94 Å
Li ×1 at 0.9307 0.0311 0.9664; neighbours 3 O at 1.94–2.18 Å
Mn ×1 at 0.2454 0.2683 0.7265; neighbours 6 O at 2.07–2.30 Å
Mn ×1 at 0.7431 0.7297 0.2730; neighbours 6 O at 2.07–2.29 Å
Fe ×1 at 0.3607 0.9338 0.6253; neighbours 6 O at 1.91–2.18 Å
Fe ×1 at 0.8639 0.6257 0.9342; neighbours 6 O at 1.94–2.16 Å
Fe ×1 at 0.1353 0.3813 0.0714; neighbours 6 O at 1.90–2.13 Å
Fe ×1 at 0.6256 0.0653 0.3725; neighbours 6 O at 1.90–2.18 Å
P ×1 at 0.3638 0.6502 0.8672; neighbours 4 O at 1.50–1.56 Å
P ×1 at 0.8672 0.8667 0.6510; neighbours 4 O at 1.49–1.56 Å
P ×1 at 0.2443 0.7133 0.2881; neighbours 4 O at 1.53–1.55 Å
P ×1 at 0.7469 0.2845 0.7158; neighbours 4 O at 1.52–1.57 Å
P ×1 at 0.1189 0.1313 0.3460; neighbours 4 O at 1.50–1.56 Å
P ×1 at 0.6290 0.3500 0.1335; neighbours 4 O at 1.50–1.56 Å
O ×1 at 0.0974 0.9992 0.6644; neighbours 1 P at 1.56 Å, 1 Fe at 2.01 Å, 1 Mn at 2.21 Å
O ×1 at 0.1801 0.5999 0.9580; neighbours 1 P at 1.56 Å, 2 Fe at 2.04–2.13 Å
O ×1 at 0.3725 0.8183 0.8114; neighbours 1 P at 1.52 Å, 1 Fe at 1.91 Å
O ×1 at 0.6006 0.6651 0.9940; neighbours 1 P at 1.55 Å, 1 Fe at 2.00 Å, 1 Mn at 2.29 Å
O ×1 at 0.6721 0.9488 0.5955; neighbours 1 P at 1.56 Å, 2 Fe at 2.04–2.18 Å
O ×1 at 0.8821 0.8273 0.8275; neighbours 1 P at 1.55 Å, 1 Li at 1.97 Å, 1 Fe at 1.97 Å
O ×1 at 0.3028 0.5188 0.7267; neighbours 1 P at 1.50 Å, 1 Mn at 2.07 Å, 1 Na at 2.29 Å
O ×1 at 0.2295 0.7431 0.4602; neighbours 1 P at 1.53 Å, 1 Fe at 1.94 Å, 1 Na at 2.32 Å
O ×1 at 0.0265 0.7395 0.1669; neighbours 1 P at 1.55 Å, 1 Fe at 2.03 Å, 1 Mn at 2.23 Å
O ×1 at 0.4636 0.8297 0.2657; neighbours 1 P at 1.54 Å, 1 Fe at 2.03 Å, 1 Mn at 2.16 Å
O ×1 at 0.8262 0.7213 0.5323; neighbours 1 P at 1.49 Å, 1 Mn at 2.15 Å, 1 Na at 2.46 Å
O ×1 at 0.7508 0.4622 0.7439; neighbours 1 P at 1.52 Å, 1 Fe at 1.94 Å, 1 Na at 2.92 Å
O ×1 at 0.2504 0.5370 0.2631; neighbours 1 P at 1.53 Å, 1 Fe at 1.90 Å, 1 Na at 2.94 Å
O ×1 at 0.1609 0.2753 0.4673; neighbours 1 P at 1.50 Å, 1 Mn at 2.14 Å, 1 Na at 2.48 Å
O ×1 at 0.5249 0.1691 0.7358; neighbours 1 P at 1.54 Å, 1 Fe at 2.04 Å, 1 Mn at 2.15 Å
O ×1 at 0.9577 0.2477 0.8397; neighbours 1 P at 1.57 Å, 1 Fe at 2.09 Å, 1 Li at 2.18 Å, 1 Mn at 2.28 Å
O ×1 at 0.7638 0.2548 0.5443; neighbours 1 P at 1.53 Å, 1 Fe at 1.97 Å, 1 Na at 2.31 Å
O ×1 at 0.6858 0.4791 0.2752; neighbours 1 P at 1.50 Å, 1 Mn at 2.07 Å, 1 Na at 2.28 Å
O ×1 at 0.0995 0.1758 0.1706; neighbours 1 P at 1.55 Å, 1 Li at 1.94 Å, 1 Fe at 1.97 Å
O ×1 at 0.3158 0.0509 0.4019; neighbours 1 P at 1.56 Å, 2 Fe at 2.03–2.18 Å
O ×1 at 0.3919 0.3357 0.0067; neighbours 1 P at 1.55 Å, 1 Fe at 2.00 Å, 1 Mn at 2.30 Å
O ×1 at 0.6223 0.1817 0.1884; neighbours 1 P at 1.52 Å, 1 Fe at 1.90 Å
O ×1 at 0.8147 0.4017 0.0450; neighbours 1 P at 1.56 Å, 2 Fe at 2.04–2.16 Å
O ×1 at 0.8895 0.9981 0.3329; neighbours 1 P at 1.55 Å, 1 Fe at 2.03 Å, 1 Mn at 2.20 Å
Volume 426.9 Å³ per formula unit, formation energy -2058 kcal/mol

Li4Mn3Fe2Nb3O16
Space group P1 (No. 1), 28 atoms in the conventional cell
Cell: a = 5.999 Å, b = 6.105 Å, c = 9.662 Å, α = 91.35 °, β = 90.85 °, γ = 119.20 °
Li ×1 at 0.6805 0.3706 0.0927; neighbours 4 O at 1.94–2.11 Å
Li ×1 at 0.9998 0.9769 0.0010; neighbours 4 O at 1.79–2.05 Å
Li ×1 at 0.0120 0.0484 0.5165; neighbours 4 O at 1.79–2.17 Å
Li ×1 at 0.3459 0.6724 0.6092; neighbours 4 O at 1.97–2.09 Å
Mn ×1 at 0.8285 0.1554 0.7935; neighbours 6 O at 1.92–2.35 Å
Mn ×1 at 0.3332 0.1418 0.7935; neighbours 6 O at 2.10–2.27 Å
Mn ×1 at 0.2129 0.3531 0.2889; neighbours 6 O at 2.09–2.28 Å
Nb ×1 at 0.8175 0.6419 0.7753; neighbours 6 O at 1.94–2.07 Å
Nb ×1 at 0.6620 0.8814 0.2683; neighbours 6 O at 1.83–2.25 Å
Nb ×1 at 0.1318 0.8082 0.2993; neighbours 6 O at 1.85–2.28 Å
Fe ×1 at 0.6440 0.2832 0.5255; neighbours 6 O at 1.92–2.57 Å
Fe ×1 at 0.3103 0.6266 0.9893; neighbours 5 O at 1.89–2.20 Å
O ×1 at 0.8352 0.1692 0.4008; neighbours 1 Li at 1.92 Å, 1 Nb at 1.97 Å, 1 Fe at 2.01 Å, 1 Mn at 2.28 Å
O ×1 at 0.5444 0.0317 0.6616; neighbours 1 Fe at 1.92 Å, 2 Mn at 1.93–2.13 Å, 1 Li at 1.97 Å
O ×1 at 0.6939 0.3388 0.8931; neighbours 2 Mn at 1.92–2.10 Å, 1 Li at 1.94 Å, 1 Nb at 2.01 Å
O ×1 at 0.9709 0.9781 0.6957; neighbours 1 Li at 1.79 Å, 2 Mn at 1.92–2.10 Å, 1 Nb at 1.98 Å
O ×1 at 0.9984 0.9975 0.1866; neighbours 1 Li at 1.79 Å, 2 Nb at 1.97–2.02 Å, 1 Mn at 2.12 Å
O ×1 at 0.3227 0.1403 0.4103; neighbours 1 Li at 1.98 Å, 1 Fe at 1.99 Å, 1 Nb at 2.04 Å, 1 Mn at 2.09 Å
O ×1 at 0.9655 0.4983 0.6486; neighbours 1 Nb at 1.95 Å, 1 Li at 2.04 Å, 1 Fe at 2.06 Å, 1 Mn at 2.35 Å
O ×1 at 0.5182 0.4725 0.6531; neighbours 1 Nb at 1.94 Å, 1 Li at 1.99 Å, 1 Fe at 2.06 Å, 1 Mn at 2.27 Å
O ×1 at 0.1361 0.2969 0.9107; neighbours 1 Fe at 1.89 Å, 2 Mn at 1.94–2.16 Å, 1 Li at 1.95 Å
O ×1 at 0.8350 0.6968 0.3961; neighbours 2 Nb at 1.85–2.25 Å, 1 Li at 2.17 Å, 1 Fe at 2.57 Å
O ×1 at 0.5085 0.5671 0.1549; neighbours 1 Nb at 1.97 Å, 1 Li at 2.01 Å, 1 Mn at 2.10 Å, 1 Fe at 2.12 Å
O ×1 at 0.0495 0.5546 0.1614; neighbours 1 Nb at 1.89 Å, 1 Li at 2.02 Å, 1 Fe at 2.20 Å, 1 Mn at 2.28 Å
O ×1 at 0.3626 0.7128 0.3950; neighbours 2 Nb at 1.97–2.03 Å, 1 Li at 2.09 Å, 1 Mn at 2.15 Å
O ×1 at 0.6501 0.7851 0.9011; neighbours 1 Fe at 2.00 Å, 1 Nb at 2.02 Å, 1 Li at 2.05 Å, 1 Mn at 2.26 Å
O ×1 at 0.4860 0.0046 0.1697; neighbours 2 Nb at 1.83–2.28 Å, 1 Li at 2.11 Å
O ×1 at 0.1452 0.7960 0.9003; neighbours 1 Fe at 1.95 Å, 1 Li at 1.96 Å, 1 Nb at 2.07 Å, 1 Mn at 2.15 Å
Volume 308.7 Å³ per formula unit, formation energy -1501 kcal/mol